Relaxed crystal structures (computed, ±0.03 eV/atom)

### Li5Co3Mn2O10
Space group P1 (No. 1), 20 atoms in the conventional cell
Cell: a = 4.989 Å, b = 5.009 Å, c = 7.542 Å, α = 71.40 °, β = 70.95 °, γ = 80.22 °
Li ×1; neighbours 6 O at 2.00–2.28 Å
Li ×1; neighbours 6 O at 1.98–2.25 Å
Li ×1; neighbours 6 O at 2.04–2.08 Å
Li ×1; neighbours 6 O at 1.97–2.16 Å
Li ×1; neighbours 6 O at 1.97–2.30 Å
Mn ×1; neighbours 6 O at 1.88–1.95 Å, 1 Mn at 2.80 Å
Mn ×1; neighbours 6 O at 1.87–1.95 Å, 1 Mn at 2.80 Å
Co ×1; neighbours 6 O at 2.00–2.13 Å
Co ×1; neighbours 6 O at 1.92–1.94 Å
Co ×1; neighbours 6 O at 2.01–2.13 Å
O ×1; neighbours 3 Co at 1.92–2.13 Å, 1 Mn at 1.94 Å, 2 Li at 2.08–2.25 Å
O ×1; neighbours 2 Mn at 1.89 Å, 4 Li at 2.05–2.18 Å
O ×1; neighbours 1 Mn at 1.93 Å, 3 Co at 1.94–2.11 Å, 2 Li at 2.03–2.30 Å
O ×1; neighbours 1 Mn at 1.95 Å, 3 Li at 2.00–2.13 Å, 2 Co at 2.00 Å
O ×1; neighbours 1 Mn at 1.88 Å, 1 Co at 1.92 Å, 4 Li at 1.98–2.14 Å
O ×1; neighbours 1 Mn at 1.87 Å, 4 Li at 1.97–2.10 Å, 1 Co at 2.01 Å
O ×1; neighbours 2 Co at 1.92–2.03 Å, 1 Mn at 1.95 Å, 3 Li at 2.07–2.16 Å
O ×1; neighbours 3 Co at 1.94–2.05 Å, 1 Mn at 1.95 Å, 2 Li at 2.18–2.24 Å
O ×1; neighbours 2 Mn at 1.89–1.90 Å, 4 Li at 2.06–2.14 Å
O ×1; neighbours 1 Mn at 1.94 Å, 3 Co at 1.94–2.12 Å, 2 Li at 2.05–2.28 Å
Volume 168.4 Å³ per formula unit, formation energy -1.895 eV/atom

### Li4Co2MnO7
Space group P1 (No. 1), 28 atoms in the conventional cell
Cell: a = 4.861 Å, b = 4.955 Å, c = 9.786 Å, α = 100.27 °, β = 99.40 °, γ = 99.65 °
Li ×1; neighbours 6 O at 1.97–2.18 Å
Li ×1; neighbours 6 O at 2.02–2.09 Å
Li ×1; neighbours 6 O at 2.03–2.15 Å
Li ×1; neighbours 6 O at 2.00–2.23 Å
Li ×1; neighbours 6 O at 1.95–2.23 Å
Li ×1; neighbours 6 O at 1.93–2.16 Å
Li ×1; neighbours 6 O at 1.96–2.16 Å
Li ×1; neighbours 6 O at 1.94–2.12 Å
Mn ×1; neighbours 6 O at 1.87–1.93 Å
Mn ×1; neighbours 6 O at 1.82–2.00 Å
Co ×1; neighbours 6 O at 1.89–1.95 Å
Co ×1; neighbours 6 O at 1.89–1.93 Å
Co ×1; neighbours 6 O at 1.89–1.95 Å
Co ×1; neighbours 6 O at 1.91–1.93 Å
O ×1; neighbours 2 Mn at 1.87–1.91 Å, 4 Li at 1.97–2.17 Å
O ×1; neighbours 2 Mn at 1.89–1.99 Å, 1 Co at 1.94 Å, 3 Li at 2.09–2.23 Å
O ×1; neighbours 2 Co at 1.91–1.93 Å, 1 Mn at 1.93 Å, 3 Li at 2.09–2.18 Å
O ×1; neighbours 2 Co at 1.89–1.91 Å, 4 Li at 1.93–2.03 Å
O ×1; neighbours 1 Mn at 1.82 Å, 1 Co at 1.93 Å, 4 Li at 2.03–2.10 Å
O ×1; neighbours 3 Co at 1.89–1.95 Å, 3 Li at 2.04–2.15 Å
O ×1; neighbours 3 Co at 1.90–1.92 Å, 3 Li at 2.03–2.14 Å
O ×1; neighbours 2 Mn at 1.90–2.00 Å, 1 Co at 1.95 Å, 3 Li at 2.09–2.15 Å
O ×1; neighbours 2 Co at 1.92 Å, 1 Mn at 1.93 Å, 3 Li at 2.07–2.16 Å
O ×1; neighbours 3 Co at 1.89–1.95 Å, 3 Li at 2.04–2.16 Å
O ×1; neighbours 1 Mn at 1.82 Å, 1 Co at 1.93 Å, 4 Li at 1.99–2.23 Å
O ×1; neighbours 2 Mn at 1.87–1.91 Å, 4 Li at 2.02–2.19 Å
O ×1; neighbours 3 Co at 1.89–1.92 Å, 3 Li at 2.07–2.15 Å
O ×1; neighbours 2 Co at 1.89–1.92 Å, 4 Li at 1.95–2.00 Å
Volume 112.0 Å³ per formula unit, formation energy -1.932 eV/atom

### Li9Co5Mn2O16
Space group P-1 (No. 2), 32 atoms in the conventional cell
Cell: a = 4.943 Å, b = 5.612 Å, c = 9.711 Å, α = 90.04 °, β = 99.03 °, γ = 106.50 °
Li ×2; neighbours 6 O at 1.96–2.17 Å
Li ×2; neighbours 6 O at 2.01–2.17 Å
Li ×2; neighbours 6 O at 1.93–2.14 Å
Li ×2; neighbours 6 O at 2.03–2.13 Å
Li ×1; neighbours 6 O at 2.00–2.02 Å
Mn ×1; neighbours 6 O at 1.90–1.92 Å
Mn ×1; neighbours 6 O at 1.90 Å
Co ×2; neighbours 6 O at 1.89–1.96 Å
Co ×2; neighbours 6 O at 1.89–1.96 Å
Co ×1; neighbours 6 O at 1.90–1.92 Å
O ×2; neighbours 1 Co at 1.89 Å, 1 Mn at 1.90 Å, 4 Li at 2.01–2.10 Å
O ×2; neighbours 1 Co at 1.90 Å, 1 Mn at 1.90 Å, 4 Li at 1.96–2.04 Å
O ×2; neighbours 3 Co at 1.90–1.94 Å, 3 Li at 2.03–2.17 Å
O ×2; neighbours 1 Mn at 1.91 Å, 2 Co at 1.93 Å, 3 Li at 2.07–2.17 Å
O ×2; neighbours 1 Mn at 1.90 Å, 2 Co at 1.92–1.96 Å, 3 Li at 2.13 Å
O ×2; neighbours 1 Mn at 1.90 Å, 2 Co at 1.92–1.96 Å, 3 Li at 2.09–2.13 Å
O ×2; neighbours 2 Co at 1.89 Å, 4 Li at 1.93–2.10 Å
O ×2; neighbours 2 Co at 1.91 Å, 1 Mn at 1.92 Å, 3 Li at 2.04–2.17 Å
Volume 254.8 Å³ per formula unit, formation energy -1.902 eV/atom

### Li4Co5Mn3O16
Space group Cm (No. 8), 56 atoms in the conventional cell
Cell: a = 9.677 Å, b = 5.614 Å, c = 9.071 Å, β = 90.29 °
Li ×2; neighbours 4 O at 1.88 Å
Li ×2; neighbours 4 O at 1.71–1.86 Å
Li ×2; neighbours 4 O at 1.70–1.90 Å
Li ×2; neighbours 4 O at 1.88–1.92 Å
Mn ×2; neighbours 6 O at 1.86–1.92 Å
Mn ×4; neighbours 6 O at 1.87–1.92 Å, 1 Mn at 2.76 Å
Co ×4; neighbours 6 O at 1.86–1.93 Å
Co ×2; neighbours 6 O at 1.91–1.98 Å
Co ×2; neighbours 6 O at 1.87–1.94 Å
Co ×2; neighbours 6 O at 1.92–1.95 Å
O ×4; neighbours 1 Li at 1.84 Å, 1 Mn at 1.89 Å, 2 Co at 1.94 Å
O ×2; neighbours 1 Li at 1.88 Å, 3 Co at 1.90 Å
O ×2; neighbours 1 Mn at 1.86 Å, 2 Co at 1.86 Å, 1 Li at 1.89 Å
O ×2; neighbours 1 Li at 1.70 Å, 1 Mn at 1.86 Å, 2 Co at 1.87 Å
O ×2; neighbours 1 Li at 1.71 Å, 2 Mn at 1.87 Å, 1 Co at 1.87 Å
O ×4; neighbours 1 Li at 1.88 Å, 1 Mn at 1.90 Å, 2 Co at 1.91 Å
O ×2; neighbours 1 Li at 1.85 Å, 3 Co at 1.90–1.92 Å
O ×2; neighbours 1 Li at 1.90 Å, 2 Mn at 1.92 Å, 1 Co at 1.98 Å
O ×4; neighbours 1 Li at 1.88 Å, 2 Co at 1.91–1.92 Å, 1 Mn at 1.91 Å
O ×2; neighbours 2 Mn at 1.87 Å, 1 Co at 1.87 Å, 1 Li at 1.92 Å
O ×4; neighbours 1 Li at 1.86 Å, 1 Mn at 1.92 Å, 2 Co at 1.93–1.95 Å
O ×2; neighbours 1 Li at 1.88 Å, 2 Mn at 1.92 Å, 1 Co at 1.92 Å
Volume 246.4 Å³ per formula unit, formation energy -1.700 eV/atom

* * *

Relaxed crystal structure (±0.03 eV per atom)

Li3CoMnO5
Space group Cm (No. 8), 40 atoms in the conventional cell
Cell: a = 20.569 Å, b = 2.831 Å, c = 5.780 Å, β = 97.11 °
Li ×2 at 0.7971 0.0000 0.8950
Li ×2 at 0.5977 0.0000 0.2945
Li ×2 at 0.9019 0.5000 0.7040
Li ×2 at 0.6944 0.5000 0.0836
Li ×2 at 0.5064 0.5000 0.5119
Li ×2 at 0.5994 0.0000 0.8085
Mn ×2 at 0.5025 0.5000 0.9985
Mn ×2 at 0.8016 0.0000 0.4009
Co ×2 at 0.9010 0.5000 0.1993
Co ×2 at 0.6873 0.5000 0.6074
O ×2 at 0.7120 0.0000 0.3635
O ×2 at 0.9975 0.5000 0.7773
O ×2 at 0.8073 0.5000 0.1762
O ×2 at 0.6015 0.5000 0.5431
O ×2 at 0.9036 0.0000 0.9776
O ×2 at 0.8974 0.0000 0.4223
O ×2 at 0.7030 0.0000 0.8429
O ×2 at 0.9941 0.5000 0.2248
O ×2 at 0.8053 0.5000 0.6204
O ×2 at 0.5891 0.5000 0.0482
Volume 83.5 Å³ per formula unit, formation energy -19.46 eV per formula unit